Crystal structure (calculated, machine-learned potential, ±0.05 eV/atom)

SrLaPt2
Space group Fm-3m (No. 225), 16 atoms in the conventional cell
Cell: a = 7.239 Å
Sr ×4 at 0.5000 0.0000 0.0000; neighbours 8 Pt at 3.13 Å, 6 La at 3.62 Å
La ×4 at 0.0000 0.0000 0.0000; neighbours 8 Pt at 3.13 Å, 6 Sr at 3.62 Å, 12 La at 5.12 Å
Pt ×8 at 0.2500 0.7500 0.2500; neighbours 4 La at 3.13 Å, 4 Sr at 3.13 Å
Volume 94.8 Å³ per formula unit, formation energy -0.801 eV/atom